Reaction energies between solids at 0 K (calculated, machine-learned potential)

Al2S3 + Sc2Te3 -> Al2Te3 + Sc2S3   -3 ± 7 kcal/mol
2 K3N + 3 ZnS -> 3 K2S + Zn3N2   -210 ± 11 kcal/mol

---

Lowest-energy products of mixtures of solids, 0 K

4 Al2S3 + 9 Sm ⟶ 8 Al + 3 Sm3S4   -2419 ± 100 kJ/mol
PrCl3 + BeCl2: no products of lower energy found
MgCl2 + RhCl3: no products of lower energy found
TcS2 + Tl2S: no products of lower energy found

---

Al2S3 + Pm2S3: no products of lower energy found
SrS + Sc: no products of lower energy found
6 Tb2O3 + 5 OsO2 -> Os + 4 Tb3OsO7   −77 ± 18 kcal/mol
HfF4 + Hg2F2: no products of lower energy found
ZrBr4 + 4 Na -> Zr + 4 NaBr   −173 ± 4 kcal/mol
2 ReF7 + 7 Cu -> 2 Re + 7 CuF2   −193 ± 10 kcal/mol
TmBr3 + WBr6: no products of lower energy found
Pr2S3 + 2 PbS2 -> S + 2 PbS + 2 PrS2   −11 ± 9 kcal/mol
ErCl3 + Cu: no products of lower energy found
NdN + AlN: no products of lower energy found

---

MAl2Si2, M = La, Pr, Eu, Tb, Dy, Ho and Er, space group P-3m1 (No. 164) (±0.05 eV/atom)

compound  a (Å)  c (Å)  M–Si distance (Å)  energy of formation (eV/atom)
LaAl2Si2  4.211  6.985  3.09               -0.452
PrAl2Si2  4.189  6.835  3.03               -0.449
EuAl2Si2  4.163  7.175  3.08               -0.377
TbAl2Si2  4.160  6.596  2.95               -0.418
DyAl2Si2  4.165  6.552  2.94               -0.412
HoAl2Si2  4.164  6.509  2.93               -0.408
ErAl2Si2  4.160  6.478  2.92               -0.401

---

MAl2Si2, M = Ce, Nd, Sm and Gd, space group P-3m1 (No. 164)

- CeAl2Si2: a 4.193 Å, c 6.877 Å, formation energy from the elements −0.449 eV/atom
- NdAl2Si2: a 4.179 Å, c 6.797 Å, formation energy from the elements −0.445 eV/atom
- SmAl2Si2: a 4.172 Å, c 6.730 Å, formation energy from the elements −0.434 eV/atom
- GdAl2Si2: a 4.169 Å, c 6.644 Å, formation energy from the elements −0.419 eV/atom

---

Crystal structures (±0.03 eV/atom)

Na2Al4SiS5O24
Space group P1 (No. 1), 108 atoms in the conventional cell
Cell: a = 8.150 Å, b = 8.155 Å, c = 21.445 Å, α = 89.86 °, β = 89.91 °, γ = 60.29 °
Na: neighbours 5 to 7 O at 2.19–2.97 Å
Al: neighbours 6 O at 1.71–2.14 Å
Si: neighbours 4 O at 1.60–1.63 Å
S: neighbours 4 O at 1.43–1.49 Å
O: neighbours 0 to 1 Si at 1.60–1.63 Å, 1 Al at 1.71–2.14 Å, 0 to 1 S at 1.43–1.49 Å, 0 to 1 Na at 2.19–2.97 Å
Volume 412.7 Å³ per formula unit, formation energy -2.304 eV/atom

---

Na8Al6Si6SO28
Space group P23 (No. 195), 49 atoms in the conventional cell
Cell: a = 9.026 Å
Na ×4 at 0.6908 0.6908 0.6908; neighbours 9 O at 2.42–2.98 Å
Na ×4 at 0.7407 0.7407 0.2593; neighbours 7 O at 2.26–3.04 Å
Al ×6 at 0.5000 0.7507 0.0000; neighbours 4 O at 1.73 Å
Si ×6 at 0.5000 0.0000 0.7494; neighbours 4 O at 1.62 Å
S ×1 at 0.5000 0.5000 0.5000; neighbours 4 O at 1.47 Å
O ×12 at 0.5471 0.8580 0.1522; neighbours 1 Si at 1.62 Å, 1 Al at 1.73 Å, 2 Na at 2.26–2.98 Å
O ×4 at 0.5943 0.5943 0.4057; neighbours 1 S at 1.47 Å, 4 Na at 2.29–2.85 Å
O ×12 at 0.6507 0.6414 0.9507; neighbours 1 Si at 1.62 Å, 1 Al at 1.74 Å, 2 Na at 2.42–3.04 Å
Volume 735.3 Å³ per formula unit, formation energy -2.975 eV/atom

---

Na10Al4Sn4Si7S5O48
Space group P1 (No. 1), 234 atoms in the conventional cell
Cell: a = 8.650 Å, b = 15.025 Å, c = 21.907 Å, α = 89.52 °, β = 89.45 °, γ = 89.66 °
Na: neighbours 6 to 8 O at 2.19–3.04 Å
Al: neighbours 5 to 6 O at 1.74–2.28 Å
Si: neighbours 4 O at 1.59–1.68 Å
Sn: neighbours 6 O at 1.89–2.28 Å
S: neighbours 4 O at 1.42–1.50 Å
O: neighbours 0 to 1 S at 1.42–1.50 Å, 0 to 1 Al at 1.74–2.28 Å, 0 to 3 Na at 2.19–3.04 Å, 0 to 1 Si at 1.59–1.68 Å, 0 to 1 Sn at 1.89–2.28 Å
Volume 949.0 Å³ per formula unit, formation energy -2.404 eV/atom

---

Polymorphs of Mg6AlSiO8 (±7 meV/atom)

1) Pm, 156.9 Å³ per formula unit, relative energy 0 meV/atom
   Mg: 6 O at 2.04–2.34 Å
   Al: 5 O at 1.76–2.21 Å
   Si: 2 O at 1.68–1.73 Å
   O: 0 to 2 Al at 1.76–2.21 Å, 4 to 6 Mg at 2.04–2.34 Å, 0 to 1 Si at 1.68–1.73 Å

2) Pm, 154.8 Å³ per formula unit, relative energy 17 meV/atom
   Mg: 6 O at 2.01–2.22 Å
   Al: 4 O at 1.78–1.99 Å
   Si: 4 O at 1.69–2.03 Å
   O: 0 to 1 Al at 1.78–1.99 Å, 2 to 6 Mg at 2.01–2.22 Å, 0 to 1 Si at 1.69–2.03 Å

---

Na3AlZSi2SO12, Z = Ti, Zr and Hf, space group Cc (No. 9) (±0.7 kcal/mol per atom)

Na3AlTiSi2SO12: a 15.079 Å; b 8.688 Å; c 8.722 Å; β 125.3 °; Z–O distance 1.79 Å; formation energy -1243 kcal/mol. Na3AlZrSi2SO12: a 15.360 Å; b 8.837 Å; c 8.815 Å; β 124.3 °; Z–O distance 1.94 Å; formation energy -1268 kcal/mol. Na3AlHfSi2SO12: a 15.328 Å; b 8.813 Å; c 8.811 Å; β 124.3 °; Z–O distance 1.94 Å; formation energy -1275 kcal/mol.